Polymorphs of MgMn5CrP6O24 (computed, ±20 kJ/mol)

A) P1, 454.7 Å³ per formula unit, relative energy 227.2 kJ/mol
   Mg: 6 O at 1.98–2.33 Å
   Mn: 6 O at 1.83–2.47 Å, 0 to 1 Cr at 2.67 Å
   Cr: 6 O at 1.95–2.01 Å, 1 Mn at 2.67 Å
   P: 4 O at 1.50–1.59 Å
   O: 1 P at 1.50–1.59 Å, 0 to 1 Cr at 1.95–2.01 Å, 0 to 2 Mn at 1.83–2.47 Å, 0 to 1 Mg at 1.98–2.33 Å

B) P1, 440.6 Å³ per formula unit, relative energy 0.0 kJ/mol
   Mg: 6 O at 2.02–2.37 Å
   Mn: 6 O at 1.83–2.61 Å
   Cr: 6 O at 1.90–2.02 Å
   P: 4 O at 1.49–1.58 Å
   O: 1 P at 1.49–1.58 Å, 0 to 2 Mn at 1.83–2.61 Å, 0 to 1 Mg at 2.02–2.37 Å, 0 to 1 Cr at 1.90–2.02 Å

C) P1, 453.0 Å³ per formula unit, relative energy 176.6 kJ/mol
   Mg: 6 O at 1.96–2.33 Å
   Mn: 6 O at 1.85–2.44 Å, 0 to 1 Mn at 2.67 Å
   Cr: 6 O at 1.87–2.04 Å
   P: 4 O at 1.50–1.59 Å
   O: 1 P at 1.50–1.59 Å, 0 to 2 Mn at 1.85–2.44 Å, 0 to 1 Cr at 1.87–2.04 Å, 0 to 1 Mg at 1.96–2.33 Å

D) P1, 432.8 Å³ per formula unit, relative energy 13.5 kJ/mol
   Mg: 7 O at 2.02–2.57 Å
   Mn: 5 to 6 O at 1.84–2.40 Å
   Cr: 6 O at 1.89–2.05 Å
   P: 4 O at 1.49–1.60 Å
   O: 1 P at 1.49–1.60 Å, 0 to 2 Mn at 1.84–2.40 Å, 0 to 1 Mg at 2.02–2.57 Å, 0 to 1 Cr at 1.89–2.05 Å


Polymorphs of MgMn5FeO12 (±12 kJ/mol)

a) Cm, 199.4 Å³ per formula unit, energy above the lowest 24.3 kJ/mol; a = 4.979 Å, b = 8.584 Å, c = 9.489 Å, β = 100.5 °
   Mg: 6 O at 2.06–2.17 Å
   Mn: 6 O at 1.87–1.97 Å
   Fe: 6 O at 1.91–2.21 Å
   O: 2 to 3 Mn at 1.87–1.97 Å, 0 to 1 Mg at 2.06–2.17 Å, 0 to 1 Fe at 1.91–2.21 Å
b) Cm, 198.9 Å³ per formula unit, energy above the lowest 0.0 kJ/mol; a = 5.036 Å, b = 8.555 Å, c = 9.383 Å, β = 100.3 °
   Mg: 6 O at 2.07–2.15 Å
   Mn: 6 O at 1.85–2.21 Å
   Fe: 6 O at 1.90–2.23 Å
   O: 2 to 3 Mn at 1.85–2.21 Å, 0 to 1 Fe at 1.90–2.23 Å, 0 to 1 Mg at 2.07–2.15 Å
c) P1, 202.3 Å³ per formula unit, energy above the lowest 21.2 kJ/mol; a = 4.972 Å, b = 4.972 Å, c = 9.534 Å, α = 95.6 °, β = 95.6 °, γ = 119.0 °
   Mg: 6 O at 2.08–2.12 Å
   Mn: 6 O at 1.85–2.22 Å
   Fe: 6 O at 1.99–2.05 Å
   O: 2 to 3 Mn at 1.85–2.22 Å, 0 to 1 Fe at 1.99–2.05 Å, 0 to 1 Mg at 2.08–2.12 Å